# Reaction energies between solids at 0 K (computed, machine-learned potential)

BaO + 2 GeO2 -> BaGe2O5
Formation energies (kJ/mol): BaO -553; GeO2 -580; BaGe2O5 -1857.
ΔE = 1×(-1857) − 1×(-553) − 2×(-580) = -144 ± 13 kJ/mol

P2O5 + 2 TiO2 -> Ti2P2O9
Formation energies (kJ/mol): P2O5 -1522; TiO2 -949; Ti2P2O9 -3523.
ΔE = 1×(-3523) − 1×(-1522) − 2×(-949) = -103 ± 20 kJ/mol

Au2O3 + 3 Sm2O3 -> 2 Sm3AuO6
Formation energies (kJ/mol): Au2O3 -30.8; Sm2O3 -1817.8; Sm3AuO6 -2843.9.
ΔE = 2×(-2843.9) − 1×(-30.8) − 3×(-1817.8) ≈ -204 ± 30 kJ/mol

2 ZrBr4 + TeBr4 -> Zr2TeBr12
Formation energies (kJ/mol): ZrBr4 -696.9; TeBr4 -170.7; Zr2TeBr12 -1671.1.
ΔE = 1×(-1671.1) − 2×(-696.9) − 1×(-170.7) ≈ -107 ± 40 kJ/mol

CaTe + Ho2Te3 -> CaHo2Te4
Formation energies (kJ/mol): CaTe -365.5; Ho2Te3 -794.7; CaHo2Te4 -1150.9.
ΔE = 1×(-1150.9) − 1×(-365.5) − 1×(-794.7) ≈ 9 ± 20 kJ/mol

2 MnO2 + Tl2O3 -> Tl2Mn2O7
Formation energies (kJ/mol): MnO2 -530; Tl2O3 -409; Tl2Mn2O7 -1503.
ΔE = 1×(-1503) − 2×(-530) − 1×(-409) = -34 ± 18 kJ/mol

4 ZrO2 + EuO -> EuZr4O9
Formation energies (kJ/mol): ZrO2 -1099.8; EuO -596.2; EuZr4O9 -4929.0.
ΔE = 1×(-4929.0) − 4×(-1099.8) − 1×(-596.2) ≈ 66 ± 20 kJ/mol

3 Gd2O3 + In2O3 -> 2 Gd3InO6
Formation energies (kJ/mol): Gd2O3 -1839; In2O3 -929; Gd3InO6 -3218.
ΔE = 2×(-3218) − 3×(-1839) − 1×(-929) = 10 ± 30 kJ/mol